Crystal structure (calculated, machine-learned potential, ±0.7 kcal/mol per atom)

TeF6
Space group Pnma (No. 62), 28 atoms in the conventional cell
Cell: a = 9.490 Å, b = 8.584 Å, c = 4.988 Å
Te ×4 at 0.1280 0.7500 0.5922; neighbours 6 F at 1.82 Å
F ×8 at 0.7633 0.3997 0.5618; neighbours 1 Te at 1.82 Å
F ×4 at 0.5129 0.7500 0.1995; neighbours 1 Te at 1.82 Å
F ×4 at 0.7427 0.7500 0.6152; neighbours 1 Te at 1.82 Å
F ×8 at 0.5195 0.8998 0.7527; neighbours 1 Te at 1.82 Å
Volume 101.6 Å³ per formula unit, formation energy -340 kcal/mol